Relaxed crystal structures (computed, machine-learned potential, ±0.03 eV/atom)

### LiFeF3
Space group P4_2/n (No. 86), 40 atoms in the conventional cell, origin choice 2
Cell: a = 8.483 Å, c = 6.055 Å
Li ×8 at 0.6939 0.6004 0.9085; neighbours 5 F at 1.85–2.00 Å
Fe ×8 at 0.2784 0.5591 0.6493; neighbours 6 F at 1.99–2.34 Å
F ×8 at 0.5696 0.5837 0.1873; neighbours 2 Fe at 1.99–2.03 Å, 1 Li at 2.00 Å
F ×8 at 0.6955 0.5942 0.6037; neighbours 3 Li at 1.85–1.97 Å, 1 Fe at 2.02 Å
F ×8 at 0.2433 0.6084 0.0215; neighbours 1 Li at 1.90 Å, 3 Fe at 1.99–2.34 Å
Volume 54.5 Å³ per formula unit, formation energy -2.660 eV/atom
Same arrangement of atoms: LiMnF3

### Ba2MgCo4Nd2O11
Space group Pmm2 (No. 25), 20 atoms in the conventional cell
Cell: a = 3.826 Å, b = 8.628 Å, c = 7.684 Å
Ba ×2 at 0.0000 0.2051 0.9573; neighbours 11 O at 2.61–3.25 Å
Nd ×2 at 0.0000 0.7873 0.4692; neighbours 9 O at 2.42–2.65 Å
Mg ×1 at 0.0000 0.5000 0.0916; neighbours 4 O at 1.95–2.06 Å
Co ×1 at 0.5000 0.5000 0.7764; neighbours 5 O at 1.95–2.04 Å
Co ×1 at 0.5000 0.5000 0.3192; neighbours 5 O at 1.93–2.13 Å
Co ×1 at 0.5000 0.0000 0.2331; neighbours 6 O at 1.90–2.26 Å
Co ×1 at 0.5000 0.0000 0.7190; neighbours 6 O at 1.83–2.49 Å
O ×2 at 0.5000 0.2872 0.6852; neighbours 2 Co at 1.97–2.49 Å, 2 Nd at 2.61 Å, 2 Ba at 2.92 Å
O ×2 at 0.5000 0.7424 0.2838; neighbours 2 Co at 2.11–2.26 Å, 2 Nd at 2.42 Å, 2 Ba at 3.19 Å
O ×1 at 0.0000 0.0000 0.7053; neighbours 2 Co at 1.92 Å, 2 Nd at 2.58 Å, 2 Ba at 2.62 Å
O ×1 at 0.0000 0.0000 0.2441; neighbours 2 Co at 1.91 Å, 2 Nd at 2.52 Å, 2 Ba at 2.83 Å
O ×1 at 0.0000 0.5000 0.8234; neighbours 2 Co at 1.95 Å, 1 Mg at 2.06 Å, 2 Ba at 2.74 Å
O ×1 at 0.0000 0.5000 0.3538; neighbours 2 Co at 1.93 Å, 1 Mg at 2.01 Å, 2 Nd at 2.63 Å
O ×1 at 0.5000 0.5000 0.0417; neighbours 2 Mg at 1.95 Å, 2 Co at 2.04–2.13 Å, 4 Ba at 3.25 Å
O ×1 at 0.5000 0.0000 0.4804; neighbours 2 Co at 1.83–1.90 Å, 4 Nd at 2.65 Å
O ×1 at 0.5000 0.0000 0.9712; neighbours 2 Co at 1.94–2.01 Å, 4 Ba at 2.61 Å
Volume 253.6 Å³ per formula unit, formation energy -2.199 eV/atom

### Li2Cu5P4O16
Space group P-1 (No. 2), 27 atoms in the conventional cell
Cell: a = 5.215 Å, b = 7.687 Å, c = 8.416 Å, α = 62.92 °, β = 84.86 °, γ = 79.79 °
Li ×2 at 0.3579 0.2085 0.7005; neighbours 4 O at 1.95–2.48 Å
Cu ×2 at 0.8108 0.2258 0.2169; neighbours 5 O at 1.94–2.10 Å
Cu ×1 at 0.0000 0.0000 0.0000; neighbours 4 O at 1.93–1.96 Å
Cu ×2 at 0.2790 0.4631 0.2834; neighbours 4 O at 1.91–1.96 Å
P ×2 at 0.8775 0.2099 0.5886; neighbours 4 O at 1.50–1.57 Å
P ×2 at 0.3247 0.3103 0.9982; neighbours 4 O at 1.52–1.56 Å
O ×2 at 0.5764 0.1695 0.0740; neighbours 1 P at 1.52 Å, 1 Cu at 2.01 Å
O ×2 at 0.1598 0.3463 0.1454; neighbours 1 P at 1.55 Å, 2 Cu at 1.95–2.10 Å
O ×2 at 0.9887 0.0217 0.7600; neighbours 1 P at 1.57 Å, 2 Cu at 1.94–1.96 Å, 1 Li at 2.48 Å
O ×2 at 0.1128 0.3143 0.5039; neighbours 1 P at 1.53 Å, 1 Cu at 1.91 Å, 1 Li at 1.95 Å
O ×2 at 0.7421 0.1517 0.4737; neighbours 1 P at 1.50 Å, 1 Cu at 1.98 Å
O ×2 at 0.1643 0.2347 0.9050; neighbours 1 P at 1.54 Å, 1 Cu at 1.93 Å, 1 Li at 1.99 Å
O ×2 at 0.6083 0.4884 0.1497; neighbours 1 P at 1.56 Å, 2 Cu at 1.95 Å
O ×2 at 0.6726 0.3301 0.6585; neighbours 1 P at 1.54 Å, 1 Cu at 1.92 Å, 1 Li at 1.96 Å
Volume 295.6 Å³ per formula unit, formation energy -1.972 eV/atom


Relaxed crystal structures (±1.2 kcal/mol per atom)

### NaCoH8P3O10
Space group Pbca (No. 61), 184 atoms in the conventional cell
Cell: a = 9.046 Å, b = 14.616 Å, c = 14.664 Å
Na ×8; neighbours 6 O at 2.30–2.77 Å
Co ×8; neighbours 6 O at 2.07–2.13 Å
P ×8; neighbours 1 H at 1.39 Å, 3 O at 1.50–1.59 Å
P ×8; neighbours 1 H at 1.39 Å, 3 O at 1.50–1.59 Å
P ×8; neighbours 1 H at 1.39 Å, 3 O at 1.50–1.57 Å
H ×8; neighbours 1 P at 1.39 Å
H ×8; neighbours 1 P at 1.39 Å
H ×8; neighbours 1 P at 1.39 Å
H ×8; neighbours 1 O at 1.01 Å
H ×8; neighbours 1 O at 1.00 Å
H ×8; neighbours 1 O at 0.99 Å
H ×8; neighbours 1 O at 0.97 Å
H ×8; neighbours 1 O at 0.97 Å
O ×8; neighbours 1 H at 1.01 Å, 1 P at 1.59 Å, 1 Na at 2.77 Å
O ×8; neighbours 1 P at 1.51 Å, 1 Co at 2.08 Å
O ×8; neighbours 1 P at 1.50 Å, 1 Co at 2.07 Å, 1 Na at 2.38 Å
O ×8; neighbours 1 H at 1.00 Å, 1 P at 1.59 Å
O ×8; neighbours 1 P at 1.50 Å, 1 Co at 2.07 Å, 1 Na at 2.30 Å
O ×8; neighbours 1 P at 1.50 Å, 1 Co at 2.10 Å, 1 Na at 2.30 Å
O ×8; neighbours 1 H at 0.99 Å, 1 P at 1.57 Å
O ×8; neighbours 1 P at 1.50 Å, 1 Na at 2.31 Å
O ×8; neighbours 1 P at 1.52 Å, 1 Co at 2.13 Å
O ×8; neighbours 2 H at 0.97 Å, 1 Co at 2.13 Å, 1 Na at 2.46 Å
Volume 242.4 Å³ per formula unit, formation energy -848 kcal/mol

### Rb2In3F11
Space group P2_1/m (No. 11), 32 atoms in the conventional cell
Cell: a = 6.597 Å, b = 8.040 Å, c = 9.867 Å, β = 107.87 °
Rb ×2; neighbours 9 F at 2.88–3.31 Å
Rb ×2; neighbours 11 F at 2.79–3.46 Å
In ×4; neighbours 7 F at 2.06–2.16 Å
In ×2; neighbours 6 F at 2.01–2.12 Å
F ×2; neighbours 2 In at 2.06 Å, 1 Rb at 2.85 Å
F ×2; neighbours 2 In at 2.07 Å, 1 Rb at 3.46 Å
F ×2; neighbours 2 In at 2.12 Å, 2 Rb at 3.02–3.31 Å
F ×4; neighbours 2 In at 2.07–2.10 Å
F ×4; neighbours 2 In at 2.13–2.16 Å, 2 Rb at 2.88–2.94 Å
F ×4; neighbours 2 In at 2.12–2.16 Å, 2 Rb at 2.88–3.16 Å
F ×4; neighbours 1 In at 2.01 Å, 4 Rb at 2.79–3.42 Å
Volume 249.1 Å³ per formula unit, formation energy -1060 kcal/mol

### CaC2
Space group Immm (No. 71), 12 atoms in the conventional cell
Cell: a = 2.678 Å, b = 6.458 Å, c = 7.238 Å
Ca ×4; neighbours 12 C at 2.61–2.91 Å, 10 Ca at 2.68–4.25 Å
C ×4; neighbours 2 C at 1.55 Å, 6 Ca at 2.61–2.64 Å
C ×4; neighbours 3 C at 1.46–1.55 Å, 6 Ca at 2.62–2.91 Å
Volume 31.3 Å³ per formula unit, formation energy 11 kcal/mol

### Tb3Cu20Sb11
Space group F-43m (No. 216), 272 atoms in the conventional cell
Cell: a = 16.764 Å
Tb ×24; neighbours 8 Sb at 3.16–3.34 Å, 10 Cu at 3.22–3.72 Å
Cu ×48; neighbours 6 Cu at 2.61–2.82 Å, 4 Sb at 2.64–2.72 Å, 1 Tb at 3.22 Å
Cu ×48; neighbours 4 Sb at 2.62–2.71 Å, 5 Cu at 2.66–2.81 Å, 2 Tb at 3.30 Å
Cu ×16; neighbours 3 Cu at 2.48 Å, 3 Sb at 2.64 Å, 3 Tb at 3.72 Å
Cu ×48; neighbours 6 Cu at 2.61–2.81 Å, 4 Sb at 2.65–2.76 Å, 1 Tb at 3.23 Å
Sb ×48; neighbours 7 Cu at 2.62–2.76 Å, 2 Tb at 3.16 Å
Sb ×16; neighbours 6 Cu at 2.65–2.69 Å, 3 Tb at 3.34 Å
Sb ×4; neighbours 12 Cu at 2.71 Å
Sb ×16; neighbours 6 Cu at 2.64–2.71 Å, 3 Tb at 3.34 Å
Sb ×4; neighbours 12 Cu at 2.72 Å
Volume 589.0 Å³ per formula unit, formation energy -220 kcal/mol